# Crystal structures (calculated, from a machine-learned potential, ±0.07 eV per atom)

UPd2Cu3
Space group Imm2 (No. 44), 12 atoms in the conventional cell
Cell: a = 4.903 Å, b = 5.351 Å, c = 7.134 Å
U ×2 at 0.0000 0.5000 0.9967; neighbours 6 Pd at 2.94 Å, 10 Cu at 3.01–3.16 Å
Cu ×4 at 0.2502 0.5000 0.3814; neighbours 5 Cu at 2.45–3.13 Å, 4 Pd at 2.53–2.56 Å, 3 U at 3.01–3.06 Å
Cu ×2 at 0.5000 0.5000 0.7336; neighbours 6 Cu at 2.80–3.13 Å, 6 Pd at 2.89–3.12 Å, 4 U at 3.09–3.16 Å
Pd ×4 at 0.0000 0.7485 0.6285; neighbours 7 Cu at 2.53–3.12 Å, 2 Pd at 2.66–2.69 Å, 3 U at 2.94 Å
Volume 93.6 Å³ per formula unit, formation energy -1.64 eV per formula unit

---

Y2PdCu
Space group P4/mmm (No. 123), 4 atoms in the conventional cell
Cell: a = 4.896 Å, c = 3.477 Å
Y ×2 at 0.0000 0.5000 0.5000; neighbours 4 Cu at 3.00 Å, 4 Pd at 3.00 Å, 6 Y at 3.46 Å
Cu ×1 at 0.5000 0.5000 0.0000; neighbours 8 Y at 3.00 Å
Pd ×1 at 0.0000 0.0000 0.0000; neighbours 8 Y at 3.00 Å
Volume 83.4 Å³ per formula unit, formation energy -2.23 eV per formula unit

---

YbPd2Cu
Space group Fm-3m (No. 225), 16 atoms in the conventional cell
Cell: a = 6.387 Å
Yb ×4 at 0.0000 0.0000 0.0000; neighbours 8 Pd at 2.77 Å, 6 Cu at 3.19 Å, 12 Yb at 4.52 Å
Cu ×4 at 0.5000 0.5000 0.5000; neighbours 8 Pd at 2.77 Å, 6 Yb at 3.19 Å
Pd ×8 at 0.2500 0.7500 0.7500; neighbours 4 Yb at 2.77 Å, 4 Cu at 2.77 Å, 6 Pd at 3.19 Å
Volume 65.1 Å³ per formula unit, formation energy -2.02 eV per formula unit